## Relaxed crystal structures (computed, from a machine-learned potential, ±0.05 eV per atom)

### CH8BN
Space group Pnma (No. 62), 44 atoms in the conventional cell
Cell: a = 11.089 Å, b = 6.354 Å, c = 4.828 Å
B ×4 at 0.4655 0.7500 0.8150; neighbours 3 H at 1.22 Å, 1 N at 1.59 Å
H ×8 at 0.2533 0.8892 0.0618; neighbours 1 C at 1.09 Å
H ×8 at 0.5760 0.0935 0.2943; neighbours 1 B at 1.22 Å
H ×4 at 0.2656 0.7500 0.3804; neighbours 1 C at 1.09 Å
H ×8 at 0.4567 0.8782 0.2284; neighbours 1 N at 1.02 Å
H ×4 at 0.4248 0.2500 0.1874; neighbours 1 B at 1.22 Å
C ×4 at 0.7102 0.2500 0.8379; neighbours 3 H at 1.09 Å, 1 N at 1.47 Å
N ×4 at 0.4221 0.7500 0.1289; neighbours 2 H at 1.02 Å, 1 C at 1.47 Å, 1 B at 1.59 Å
Volume 85.0 Å³ per formula unit, formation energy −2.47 eV per formula unit

### LiCo2V3O12
Space group P2_1/c (No. 14), 72 atoms in the conventional cell
Cell: a = 8.395 Å, b = 8.743 Å, c = 14.435 Å, β = 124.84 °
Li ×4 at 0.9931 0.2105 0.3163; neighbours 5 O at 1.96–2.45 Å
V ×4 at 0.5361 0.7479 0.0113; neighbours 4 O at 1.70–1.74 Å
V ×4 at 0.2593 0.6177 0.6462; neighbours 4 O at 1.68–1.76 Å
V ×4 at 0.9688 0.8776 0.3616; neighbours 4 O at 1.69–1.72 Å
Co ×4 at 0.3652 0.9717 0.6142; neighbours 6 O at 1.82–1.92 Å
Co ×4 at 0.8714 0.0236 0.1213; neighbours 6 O at 1.82–1.86 Å
O ×4 at 0.1769 0.1181 0.5924; neighbours 1 V at 1.69 Å, 1 Co at 1.92 Å
O ×4 at 0.4649 0.3289 0.8777; neighbours 1 V at 1.74 Å, 1 Co at 1.85 Å
O ×4 at 0.6384 0.1175 0.0611; neighbours 1 V at 1.70 Å, 1 Co at 1.82 Å
O ×4 at 0.8954 0.4200 0.3144; neighbours 1 V at 1.72 Å, 1 Co at 1.85 Å, 1 Li at 2.00 Å
O ×4 at 0.5113 0.6163 0.9168; neighbours 1 V at 1.70 Å, 1 Co at 1.85 Å
O ×4 at 0.2586 0.8187 0.6487; neighbours 1 V at 1.76 Å, 1 Co at 1.83 Å, 1 Li at 2.45 Å
O ×4 at 0.1573 0.5580 0.5128; neighbours 1 V at 1.68 Å, 1 Co at 1.83 Å
O ×4 at 0.8875 0.0065 0.2546; neighbours 1 V at 1.71 Å, 1 Co at 1.86 Å, 1 Li at 1.96 Å
O ×4 at 0.9880 0.7011 0.3162; neighbours 1 V at 1.72 Å, 1 Co at 1.84 Å, 1 Li at 2.01 Å
O ×4 at 0.7625 0.8291 0.0776; neighbours 1 V at 1.72 Å, 1 Co at 1.86 Å, 1 Li at 2.01 Å
O ×4 at 0.4780 0.5296 0.7354; neighbours 1 V at 1.71 Å, 1 Co at 1.85 Å
O ×4 at 0.7965 0.4318 0.0364; neighbours 1 V at 1.72 Å, 1 Co at 1.82 Å
Volume 217.4 Å³ per formula unit, formation energy −31.79 eV per formula unit

### LaAlO3
Space group P2_1/c (No. 14), 60 atoms in the conventional cell
Cell: a = 8.707 Å, b = 8.835 Å, c = 10.585 Å, β = 101.86 °
La ×4 at 0.4568 0.4782 0.6741; neighbours 9 O at 2.40–3.13 Å
La ×4 at 0.3361 0.6454 0.9450; neighbours 9 O at 2.36–3.18 Å
La ×4 at 0.0120 0.4381 0.6698; neighbours 8 O at 2.39–3.05 Å
Al ×4 at 0.2869 0.2344 0.9149; neighbours 4 O at 1.77–1.80 Å
Al ×4 at 0.2219 0.0925 0.6318; neighbours 4 O at 1.75–1.79 Å
Al ×4 at 0.1814 0.7480 0.6582; neighbours 4 O at 1.73–1.76 Å
O ×4 at 0.5239 0.6632 0.5160; neighbours 1 Al at 1.77 Å, 3 La at 2.36–2.49 Å
O ×4 at 0.4128 0.0478 0.6049; neighbours 1 Al at 1.79 Å, 3 La at 2.40–2.51 Å
O ×4 at 0.3794 0.7497 0.7377; neighbours 1 Al at 1.76 Å, 4 La at 2.48–3.18 Å
O ×4 at 0.2686 0.4031 0.8214; neighbours 1 Al at 1.78 Å, 3 La at 2.49–2.57 Å
O ×4 at 0.2333 0.0870 0.8004; neighbours 2 Al at 1.77 Å, 2 La at 2.58–2.82 Å
O ×4 at 0.1834 0.2642 0.5452; neighbours 2 Al at 1.77–1.80 Å, 2 La at 2.67–3.13 Å
O ×4 at 0.1670 0.5995 0.5459; neighbours 1 Al at 1.76 Å, 4 La at 2.51–3.01 Å
O ×4 at 0.1251 0.9208 0.5872; neighbours 2 Al at 1.73–1.75 Å, 2 La at 2.67–3.05 Å
O ×4 at 0.0838 0.6963 0.7798; neighbours 1 Al at 1.74 Å, 3 La at 2.39–2.58 Å
Volume 66.4 Å³ per formula unit, formation energy −17.95 eV per formula unit

### Ni2Si
Space group Pnma (No. 62), 12 atoms in the conventional cell
Cell: a = 4.974 Å, b = 3.712 Å, c = 7.036 Å
Si ×4 at 0.2880 0.7500 0.6140; neighbours 10 Ni at 2.30–2.72 Å
Ni ×4 at 0.4582 0.7500 0.2943; neighbours 5 Si at 2.34–2.56 Å, 8 Ni at 2.56–2.70 Å
Ni ×4 at 0.3295 0.7500 0.9395; neighbours 5 Si at 2.30–2.72 Å, 8 Ni at 2.56–2.70 Å
Volume 32.5 Å³ per formula unit, formation energy −1.62 eV per formula unit

### MgMn6O10F2
Space group P1 (No. 1), 19 atoms in the conventional cell
Cell: a = 5.582 Å, b = 5.735 Å, c = 7.393 Å, α = 106.31 °, β = 98.97 °, γ = 113.22 °
Mg ×1 at 0.6558 0.4984 0.6659; neighbours 1 F at 1.92 Å, 5 O at 1.95–2.14 Å
Mn ×1 at 0.6750 0.4608 0.1437; neighbours 5 O at 1.89–2.21 Å
Mn ×1 at 0.3483 0.9713 0.3310; neighbours 5 O at 1.77–1.99 Å, 1 F at 2.03 Å, 1 Mn at 2.72 Å
Mn ×1 at 0.6631 0.0109 0.6703; neighbours 5 O at 1.78–1.94 Å, 1 F at 1.98 Å, 1 Mn at 2.72 Å
Mn ×1 at 0.3154 0.5746 0.8890; neighbours 5 O at 1.88–2.02 Å
Mn ×1 at 0.0284 0.4625 0.4761; neighbours 4 O at 1.86–1.93 Å, 1 F at 2.06 Å
Mn ×1 at 0.0055 0.0243 0.0166; neighbours 4 O at 1.88–1.99 Å, 2 F at 2.08–2.19 Å
O ×1 at 0.0499 0.6429 0.3004; neighbours 3 Mn at 1.86–1.91 Å
O ×1 at 0.3931 0.6601 0.6559; neighbours 3 Mn at 1.92–1.98 Å, 1 Mg at 2.02 Å
O ×1 at 0.5933 0.8618 0.3938; neighbours 2 Mn at 1.77–1.89 Å
O ×1 at 0.2539 0.8750 0.0619; neighbours 3 Mn at 1.84–2.02 Å
O ×1 at 0.7505 0.1459 0.9452; neighbours 3 Mn at 1.86–2.21 Å
O ×1 at 0.4104 0.1159 0.6101; neighbours 2 Mn at 1.78–1.91 Å, 1 Mg at 1.95 Å
O ×1 at 0.9473 0.3621 0.6961; neighbours 3 Mn at 1.93–1.97 Å, 1 Mg at 2.07 Å
O ×1 at 0.6425 0.3327 0.3644; neighbours 3 Mn at 1.93–1.99 Å, 1 Mg at 2.14 Å
O ×1 at 0.3006 0.3493 0.0333; neighbours 3 Mn at 1.88 Å
O ×1 at 0.6985 0.6631 0.9686; neighbours 3 Mn at 1.94–1.99 Å, 1 Mg at 2.10 Å
F ×1 at 0.9210 0.8558 0.6958; neighbours 1 Mg at 1.92 Å, 2 Mn at 1.98–2.19 Å
F ×1 at 0.0975 0.1472 0.3226; neighbours 3 Mn at 2.03–2.08 Å
Volume 199.0 Å³ per formula unit, formation energy −40.66 eV per formula unit

### Zn6Sb5
Space group R-3c (No. 167), 66 atoms in the conventional cell
Cell: a = 12.066 Å, c = 12.224 Å
Zn ×36 at 0.5026 0.0899 0.4298; neighbours 4 Sb at 2.64–2.76 Å, 1 Zn at 2.74 Å
Sb ×18 at 0.0232 0.3333 0.5833; neighbours 6 Zn at 2.68–2.76 Å
Sb ×12 at 0.0000 0.0000 0.3637; neighbours 3 Zn at 2.64 Å, 2 Sb at 2.78–3.33 Å
Volume 256.9 Å³ per formula unit, formation energy −0.78 eV per formula unit